# Crystal structures (computed, from a machine-learned potential, ±0.7 kcal/mol per atom)

LiZnFe7O12
Space group Cm (No. 8), 84 atoms in the conventional cell
Cell: a = 10.236 Å, b = 5.910 Å, c = 14.466 Å, β = 90.05 °
Li ×2 at 0.0000 0.0000 0.7516; neighbours 4 O at 1.96 Å
Li ×2 at 0.1658 0.5000 0.4144; neighbours 4 O at 1.97 Å
Zn ×2 at 0.1673 0.5000 0.0418; neighbours 6 O at 2.05–2.11 Å
Zn ×2 at 0.3322 0.5000 0.2086; neighbours 6 O at 2.03–2.10 Å
Fe ×2 at 0.0009 0.0000 0.9982; neighbours 4 O at 1.90 Å
Fe ×4 at 0.0848 0.2549 0.2096; neighbours 6 O at 1.92–2.07 Å
Fe ×2 at 0.3303 0.0000 0.0850; neighbours 4 O at 1.86–1.90 Å
Fe ×2 at 0.4989 0.5000 0.3788; neighbours 6 O at 1.98–2.08 Å
Fe ×2 at 0.1621 0.0000 0.5407; neighbours 6 O at 1.96–2.07 Å
Fe ×2 at 0.3356 0.0000 0.3355; neighbours 4 O at 1.89–1.92 Å
Fe ×4 at 0.4198 0.7423 0.5409; neighbours 6 O at 1.97–2.07 Å
Fe ×4 at 0.2509 0.7523 0.8725; neighbours 6 O at 1.96–2.06 Å
Fe ×2 at 0.3334 0.0000 0.7114; neighbours 6 O at 1.97–2.06 Å
Fe ×2 at 0.4983 0.0000 0.8724; neighbours 6 O at 1.96–2.06 Å
Fe ×2 at 0.1672 0.5000 0.6644; neighbours 4 O at 1.90 Å
O ×4 at 0.4256 0.2592 0.2929; neighbours 3 Fe at 1.89–2.03 Å, 1 Zn at 2.10 Å
O ×4 at 0.2412 0.2533 0.1270; neighbours 2 Fe at 1.86–2.00 Å, 2 Zn at 2.05–2.09 Å
O ×2 at 0.0027 0.5000 0.1294; neighbours 3 Fe at 1.88–2.04 Å, 1 Zn at 2.11 Å
O ×2 at 0.1606 0.5000 0.2784; neighbours 2 Fe at 1.92 Å, 1 Li at 1.97 Å, 1 Zn at 2.03 Å
O ×2 at 0.3339 0.0000 0.4672; neighbours 4 Fe at 1.91–2.06 Å
O ×2 at 0.1592 0.0000 0.2904; neighbours 4 Fe at 1.92–2.08 Å
O ×2 at 0.0041 0.0000 0.1298; neighbours 3 Fe at 1.90–2.07 Å, 1 Zn at 2.10 Å
O ×4 at 0.2552 0.7641 0.6233; neighbours 4 Fe at 1.90–2.07 Å
O ×4 at 0.0771 0.7708 0.4630; neighbours 3 Fe at 1.96–1.99 Å, 1 Li at 1.97 Å
O ×4 at 0.4089 0.7731 0.7962; neighbours 3 Fe at 1.96 Å, 1 Li at 1.97 Å
O ×2 at 0.3467 0.5000 0.4627; neighbours 3 Fe at 1.97 Å, 1 Li at 1.98 Å
O ×2 at 0.1822 0.0000 0.7962; neighbours 3 Fe at 1.96 Å, 1 Li at 1.97 Å
O ×2 at 0.0003 0.0000 0.6159; neighbours 1 Li at 1.96 Å, 3 Fe at 1.98 Å
O ×2 at 0.3274 0.5000 0.9515; neighbours 3 Fe at 1.90–2.04 Å, 1 Zn at 2.10 Å
O ×2 at 0.1668 0.5000 0.7963; neighbours 4 Fe at 1.91–2.05 Å
O ×2 at 0.4910 0.0000 0.6234; neighbours 4 Fe at 1.90–2.07 Å
O ×4 at 0.0865 0.7397 0.9509; neighbours 3 Fe at 1.90–2.03 Å, 1 Zn at 2.10 Å
O ×2 at 0.3333 0.0000 0.9535; neighbours 4 Fe at 1.90–2.06 Å
Volume 218.8 Å³ per formula unit, formation energy -849 kcal/mol

---

Li3Zn2Fe19O32
Space group Cm (No. 8), 112 atoms in the conventional cell
Cell: a = 10.229 Å, b = 5.906 Å, c = 19.578 Å, β = 100.02 °
Li ×2 at 0.5617 0.0000 0.6888; neighbours 4 O at 1.97 Å
Li ×2 at 0.8123 0.0000 0.4375; neighbours 4 O at 1.94–1.96 Å
Li ×2 at 0.0625 0.0000 0.1866; neighbours 4 O at 1.97 Å
Zn ×2 at 0.7803 0.0000 0.8435; neighbours 6 O at 2.03–2.10 Å
Zn ×2 at 0.6573 0.0000 0.9687; neighbours 6 O at 2.05–2.11 Å
Fe ×2 at 0.0019 0.0000 0.0014; neighbours 4 O at 1.90 Å
Fe ×4 at 0.5326 0.2451 0.8427; neighbours 6 O at 1.92–2.07 Å
Fe ×2 at 0.3095 0.0000 0.9364; neighbours 4 O at 1.85–1.90 Å
Fe ×2 at 0.9039 0.0000 0.7157; neighbours 6 O at 1.97–2.08 Å
Fe ×2 at 0.2516 0.0000 0.7482; neighbours 4 O at 1.89–1.92 Å
Fe ×4 at 0.2839 0.7425 0.5941; neighbours 6 O at 1.97–2.07 Å
Fe ×4 at 0.5340 0.2574 0.3448; neighbours 6 O at 1.97–2.06 Å
Fe ×2 at 0.1552 0.0000 0.4661; neighbours 6 O at 1.98–2.05 Å
Fe ×2 at 0.0264 0.0000 0.5941; neighbours 6 O at 1.96–2.07 Å
Fe ×2 at 0.2766 0.0000 0.3448; neighbours 6 O at 1.97–2.06 Å
Fe ×2 at 0.4999 0.0000 0.4998; neighbours 4 O at 1.90 Å
Fe ×2 at 0.7507 0.0000 0.2519; neighbours 4 O at 1.90 Å
Fe ×4 at 0.2833 0.2477 0.0958; neighbours 6 O at 1.96–2.05 Å
Fe ×2 at 0.5307 0.0000 0.0959; neighbours 6 O at 1.96–2.06 Å
Fe ×2 at 0.4056 0.0000 0.2166; neighbours 6 O at 1.97–2.06 Å
O ×4 at 0.7098 0.2467 0.9048; neighbours 2 Fe at 1.85–2.00 Å, 2 Zn at 2.05–2.09 Å
O ×2 at 0.4707 0.0000 0.9030; neighbours 3 Fe at 1.88–2.04 Å, 1 Zn at 2.11 Å
O ×2 at 0.5911 0.0000 0.7911; neighbours 2 Fe at 1.92 Å, 1 Li at 1.97 Å, 1 Zn at 2.03 Å
O ×2 at 0.9720 0.0000 0.9028; neighbours 3 Fe at 1.90–2.07 Å, 1 Zn at 2.10 Å
O ×4 at 0.3524 0.2590 0.7804; neighbours 3 Fe at 1.89–2.03 Å, 1 Zn at 2.10 Å
O ×4 at 0.5986 0.2637 0.5321; neighbours 4 Fe at 1.90–2.07 Å
O ×4 at 0.4608 0.2708 0.6526; neighbours 3 Fe at 1.96–1.99 Å, 1 Li at 1.97 Å
O ×2 at 0.9812 0.0000 0.4034; neighbours 1 Li at 1.96 Å, 3 Fe at 1.97 Å
O ×2 at 0.8458 0.0000 0.5382; neighbours 1 Li at 1.94 Å, 3 Fe at 1.97 Å
O ×2 at 0.7306 0.0000 0.6529; neighbours 3 Fe at 1.97 Å, 1 Li at 1.98 Å
O ×2 at 0.0866 0.0000 0.7822; neighbours 4 Fe at 1.92–2.08 Å
O ×2 at 0.2166 0.0000 0.6494; neighbours 4 Fe at 1.91–2.06 Å
O ×2 at 0.3349 0.0000 0.5321; neighbours 4 Fe at 1.90–2.07 Å
O ×4 at 0.3491 0.2358 0.2831; neighbours 4 Fe at 1.90–2.06 Å
O ×4 at 0.7109 0.2704 0.4034; neighbours 1 Li at 1.96 Å, 3 Fe at 1.97 Å
O ×2 at 0.0961 0.0000 0.2885; neighbours 1 Li at 1.97 Å, 3 Fe at 1.98 Å
O ×2 at 0.7182 0.0000 0.1531; neighbours 4 Fe at 1.91–2.05 Å
O ×2 at 0.5850 0.0000 0.2831; neighbours 4 Fe at 1.90–2.06 Å
O ×2 at 0.8401 0.0000 0.0366; neighbours 3 Fe at 1.90–2.03 Å, 1 Zn at 2.10 Å
O ×2 at 0.4669 0.0000 0.4009; neighbours 4 Fe at 1.91–2.06 Å
O ×4 at 0.5992 0.2396 0.0370; neighbours 3 Fe at 1.90–2.03 Å, 1 Zn at 2.10 Å
O ×4 at 0.4603 0.7730 0.1533; neighbours 3 Fe at 1.96 Å, 1 Li at 1.97 Å
O ×2 at 0.2334 0.0000 0.1531; neighbours 3 Fe at 1.96 Å, 1 Li at 1.97 Å
O ×2 at 0.3454 0.0000 0.0351; neighbours 4 Fe at 1.90–2.06 Å
Volume 582.4 Å³ per formula unit, formation energy -2268 kcal/mol

---

LiZnFe10O16
Space group R3m (No. 160), 84 atoms in the conventional cell
Cell: a = 5.931 Å, c = 29.026 Å
Li ×3 at 0.6667 0.3333 0.8340; neighbours 4 O at 1.99–2.05 Å
Zn ×3 at 0.3333 0.6667 0.9787; neighbours 6 O at 2.08–2.10 Å
Fe ×3 at 0.3333 0.6667 0.6677; neighbours 4 O at 1.88 Å
Fe ×3 at 0.6667 0.3333 0.9565; neighbours 4 O at 1.89–1.92 Å
Fe ×9 at 0.6693 0.8346 0.8947; neighbours 6 O at 1.97–2.08 Å
Fe ×3 at 0.3333 0.6667 0.7920; neighbours 4 O at 1.98 Å
Fe ×9 at 0.3357 0.1679 0.7298; neighbours 6 O at 1.96–2.09 Å
Fe ×3 at 0.0000 0.0000 0.8141; neighbours 6 O at 1.99–2.05 Å
O ×9 at 0.4936 0.5064 0.9350; neighbours 3 Fe at 1.89–2.05 Å, 1 Zn at 2.08 Å
O ×3 at 0.3333 0.6667 0.8603; neighbours 4 Fe at 1.98 Å
O ×9 at 0.3021 0.1510 0.8568; neighbours 3 Fe at 1.97–1.99 Å, 1 Li at 1.99 Å
O ×3 at 0.0000 0.0000 0.9361; neighbours 4 Fe at 1.89–2.08 Å
O ×9 at 0.1515 0.3030 0.7684; neighbours 4 Fe at 1.99–2.05 Å
O ×3 at 0.0000 0.0000 0.6892; neighbours 4 Fe at 1.92–2.09 Å
O ×3 at 0.6667 0.3333 0.7636; neighbours 3 Fe at 1.96 Å, 1 Li at 2.05 Å
O ×9 at 0.9887 0.4944 0.6900; neighbours 3 Fe at 1.88–2.04 Å, 1 Zn at 2.10 Å
Volume 294.8 Å³ per formula unit, formation energy -1118 kcal/mol